# Crystal structures (computed, ±0.03 eV per atom)

### Fe39Si3O56
Space group C2 (No. 5), 196 atoms in the conventional cell
Cell: a = 18.647 Å, b = 8.333 Å, c = 13.179 Å, β = 98.18 °
Fe ×4 at 0.5702 0.7349 0.9651
Fe ×4 at 0.3234 0.9875 0.9640
Fe ×4 at 0.5353 0.4789 0.1054
Fe ×4 at 0.3557 0.3611 0.0736
Fe ×4 at 0.5728 0.8548 0.2171
Fe ×4 at 0.6077 0.4788 0.3206
Fe ×4 at 0.4994 0.2285 0.2478
Fe ×4 at 0.3933 0.9829 0.1782
Fe ×4 at 0.2861 0.7380 0.1068
Fe ×4 at 0.2138 0.1087 0.1421
Fe ×4 at 0.4284 0.6048 0.2836
Fe ×4 at 0.3567 0.2305 0.3227
Fe ×4 at 0.4631 0.9790 0.3923
Fe ×4 at 0.5715 0.7320 0.4665
Fe ×4 at 0.2498 0.4817 0.2530
Fe ×4 at 0.6425 0.2328 0.1775
Fe ×2 at 0.5000 0.3572 0.5000
Fe ×4 at 0.2159 0.2293 0.3966
Fe ×4 at 0.3193 0.4845 0.4655
Fe ×4 at 0.6415 0.1070 0.4281
Si ×2 at 0.5000 0.1067 0.0000
Si ×4 at 0.2860 0.8562 0.3563
O ×4 at 0.5655 0.9917 0.9687
O ×4 at 0.5692 0.4893 0.9650
O ×4 at 0.3172 0.2346 0.9596
O ×4 at 0.5345 0.7277 0.1031
O ×4 at 0.3244 0.7401 0.9704
O ×4 at 0.6387 0.4784 0.1800
O ×4 at 0.5316 0.2215 0.0983
O ×4 at 0.2886 0.9787 0.1041
O ×4 at 0.3918 0.7384 0.1712
O ×4 at 0.6037 0.2382 0.3160
O ×4 at 0.5040 0.4737 0.2477
O ×4 at 0.2826 0.4972 0.1139
O ×4 at 0.6109 0.7202 0.3296
O ×4 at 0.4972 0.9836 0.2537
O ×4 at 0.3928 0.2274 0.1855
O ×4 at 0.4607 0.2246 0.3885
O ×4 at 0.2551 0.7404 0.2571
O ×4 at 0.1478 0.4878 0.1812
O ×4 at 0.5763 0.4873 0.4615
O ×4 at 0.3508 0.9741 0.3250
O ×4 at 0.5679 0.9738 0.4656
O ×4 at 0.2527 0.2408 0.2529
O ×4 at 0.3537 0.4737 0.3211
O ×4 at 0.4660 0.7327 0.3969
O ×4 at 0.2166 0.4805 0.3899
O ×4 at 0.3209 0.2346 0.4591
O ×4 at 0.2190 0.9675 0.3874
O ×4 at 0.3192 0.7425 0.4544
Volume 1013.5 Å³ per formula unit, formation energy -173.54 eV per formula unit

### FeSiO3
Space group C2/c (No. 15), 40 atoms in the conventional cell
Cell: a = 9.665 Å, b = 9.095 Å, c = 5.247 Å, β = 108.48 °
Fe ×4 at 0.5000 0.2458 0.7500
Fe ×4 at 0.0000 0.0975 0.7500
Si ×8 at 0.3003 0.9144 0.7590
O ×8 at 0.3552 0.0312 0.0102
O ×8 at 0.8784 0.2608 0.8700
O ×8 at 0.1236 0.0861 0.1572
Volume 54.7 Å³ per formula unit, formation energy -12.47 eV per formula unit

### Fe4SiO9
Space group P3_1 (No. 144), 42 atoms in the conventional cell
Cell: a = 5.189 Å, c = 21.695 Å
Fe ×3 at 0.1208 0.5591 0.1672
Fe ×3 at 0.7719 0.8776 0.1709
Fe ×3 at 0.1028 0.8818 0.3083
Fe ×3 at 0.4403 0.2254 0.1688
Si ×3 at 0.7732 0.2135 0.3017
O ×3 at 0.0587 0.5192 0.3215
O ×3 at 0.7777 0.2096 0.2220
O ×3 at 0.0964 0.8851 0.2171
O ×3 at 0.7915 0.9324 0.3254
O ×3 at 0.7836 0.5817 0.1282
O ×3 at 0.0853 0.2006 0.1305
O ×3 at 0.4688 0.1984 0.3206
O ×3 at 0.4780 0.9020 0.1289
O ×3 at 0.4696 0.5796 0.2136
Volume 168.6 Å³ per formula unit, formation energy -23.06 eV per formula unit

### FeSi4O6
Space group Cm (No. 8), 22 atoms in the conventional cell
Cell: a = 14.101 Å, b = 2.818 Å, c = 9.924 Å, β = 132.90 °
Fe ×2 at 0.7910 0.0000 0.7209
Si ×2 at 0.1071 0.5000 0.2946
Si ×2 at 0.4185 0.5000 0.1896
Si ×2 at 0.0810 0.5000 0.0341
Si ×2 at 0.5252 0.5000 0.5870
O ×2 at 0.4239 0.0000 0.8685
O ×2 at 0.1356 0.0000 0.0216
O ×2 at 0.6742 0.5000 0.6775
O ×2 at 0.2482 0.5000 0.4982
O ×2 at 0.4272 0.5000 0.3642
O ×2 at 0.5038 0.0000 0.6467
Volume 144.4 Å³ per formula unit, formation energy -21.81 eV per formula unit

### Fe7Si4O16
Space group P2_1/c (No. 14), 54 atoms in the conventional cell
Cell: a = 11.775 Å, b = 4.805 Å, c = 10.261 Å, β = 90.91 °
Fe ×2 at 0.5000 0.5000 0.5000
Fe ×4 at 0.7653 0.9963 0.0058
Fe ×4 at 0.6268 0.4843 0.7803
Fe ×4 at 0.8815 0.9973 0.7284
Si ×4 at 0.6296 0.9318 0.5978
Si ×4 at 0.8791 0.4373 0.9047
O ×4 at 0.6286 0.2691 0.5921
O ×4 at 0.8709 0.7298 0.3942
O ×4 at 0.8732 0.3259 0.0543
O ×4 at 0.6284 0.7107 0.9525
O ×4 at 0.9813 0.2014 0.3208
O ×4 at 0.5204 0.7882 0.6676
O ×4 at 0.7717 0.2718 0.8325
O ×4 at 0.7402 0.7134 0.1696
Volume 290.2 Å³ per formula unit, formation energy -61.12 eV per formula unit

### FeSiO3
Space group Pbca (No. 61), 80 atoms in the conventional cell
Cell: a = 5.205 Å, b = 18.355 Å, c = 9.006 Å
Fe ×8 at 0.1396 0.8780 0.0155
Fe ×8 at 0.6321 0.8759 0.8450
Si ×8 at 0.7090 0.9730 0.1660
Si ×8 at 0.4557 0.7724 0.1602
O ×8 at 0.9083 0.9471 0.3011
O ×8 at 0.8121 0.9332 0.0201
O ×8 at 0.7109 0.0612 0.1650
O ×8 at 0.4521 0.8126 0.0023
O ×8 at 0.6831 0.8028 0.2690
O ×8 at 0.4690 0.8151 0.6588
Volume 53.8 Å³ per formula unit, formation energy -12.50 eV per formula unit